Relaxed crystal structures (calculated, ±0.03 eV/atom)

### WOF4
Space group P-1 (No. 2), 12 atoms in the conventional cell
Cell: a = 4.894 Å, b = 5.707 Å, c = 6.715 Å, α = 100.93 °, β = 100.39 °, γ = 104.85 °
W ×2 at 0.9021 0.7826 0.7579; neighbours 1 O at 1.67 Å, 5 F at 1.83–2.31 Å
O ×2 at 0.0061 0.2425 0.4716; neighbours 1 W at 1.67 Å
F ×2 at 0.8266 0.3338 0.0972; neighbours 1 W at 1.84 Å
F ×2 at 0.8380 0.8857 0.0916; neighbours 2 W at 1.95–2.31 Å
F ×2 at 0.6184 0.4865 0.7159; neighbours 1 W at 1.83 Å
F ×2 at 0.3764 0.0556 0.2826; neighbours 1 W at 1.84 Å
Volume 86.4 Å³ per formula unit, formation energy -2.580 eV/atom

---

### W2OF8
Space group P2/c (No. 13), 44 atoms in the conventional cell
Cell: a = 8.255 Å, b = 5.012 Å, c = 15.571 Å, β = 107.04 °
W ×4 at 0.0963 0.7690 0.3789; neighbours 1 O at 1.80 Å, 5 F at 1.81–2.06 Å
W ×4 at 0.4829 0.0649 0.3445; neighbours 5 F at 1.84–2.09 Å, 1 O at 1.92 Å
O ×4 at 0.2945 0.9147 0.3769; neighbours 2 W at 1.80–1.92 Å
F ×2 at 0.0000 0.9120 0.2500; neighbours 2 W at 2.06 Å
F ×4 at 0.0168 0.0838 0.4121; neighbours 1 W at 1.84 Å
F ×4 at 0.1683 0.6252 0.4903; neighbours 1 W at 1.81 Å
F ×4 at 0.1363 0.4664 0.3207; neighbours 1 W at 1.84 Å
F ×4 at 0.1254 0.6451 0.1436; neighbours 1 W at 1.87 Å
F ×4 at 0.3434 0.1955 0.2207; neighbours 2 W at 2.04–2.09 Å
F ×4 at 0.4695 0.3901 0.3972; neighbours 1 W at 1.84 Å
F ×4 at 0.3608 0.8925 0.0631; neighbours 1 W at 1.84 Å
F ×2 at 0.5000 0.7836 0.2500; neighbours 2 W at 2.07 Å
Volume 154.0 Å³ per formula unit, formation energy -2.438 eV/atom

---

### WOF3
Space group P4_2/mnm (No. 136), 20 atoms in the conventional cell
Cell: a = 8.405 Å, c = 3.755 Å
W ×4 at 0.8577 0.8577 0.0000; neighbours 4 F at 1.83–2.07 Å, 2 O at 1.88 Å
O ×4 at 0.8617 0.8617 0.5000; neighbours 2 W at 1.88 Å
F ×4 at 0.1004 0.8996 0.0000; neighbours 2 W at 2.07 Å
F ×8 at 0.6414 0.8835 0.0000; neighbours 1 W at 1.83 Å
Volume 66.3 Å³ per formula unit, formation energy -2.354 eV/atom